Relaxed crystal structures (calculated, from a machine-learned potential, ±0.05 eV per atom)

BaMo2C4O17
Space group P3_1 (No. 144), 72 atoms in the conventional cell
Cell: a = 9.981 Å, c = 11.491 Å
Ba ×3 at 0.4024 0.0931 0.6863; neighbours 11 O at 2.70–3.40 Å
Mo ×3 at 0.2194 0.4406 0.4668; neighbours 6 O at 1.71–2.50 Å
Mo ×3 at 0.1084 0.0065 0.2225; neighbours 5 O at 1.71–2.27 Å
C ×3 at 0.8133 0.2294 0.6927; neighbours 3 O at 1.22–1.42 Å
C ×3 at 0.4076 0.0347 0.9918; neighbours 3 O at 1.21–1.44 Å
C ×3 at 0.3288 0.4579 0.1192; neighbours 2 O at 1.16 Å
C ×3 at 0.1042 0.7805 0.4831; neighbours 2 O at 1.15 Å
O ×3 at 0.8839 0.1561 0.6809; neighbours 1 C at 1.25 Å, 1 Mo at 2.04 Å
O ×3 at 0.3335 0.8905 0.9743; neighbours 1 C at 1.26 Å, 1 Mo at 2.14 Å
O ×3 at 0.1233 0.0576 0.6185; neighbours 1 Mo at 1.72 Å, 1 Ba at 2.74 Å
O ×3 at 0.0626 0.6059 0.0936; neighbours 1 Mo at 1.73 Å, 1 Ba at 2.70 Å
O ×3 at 0.8406 0.9293 0.5117; neighbours 1 Mo at 1.71 Å, 1 Ba at 3.40 Å
O ×3 at 0.3665 0.7416 0.1597; neighbours 1 Mo at 1.71 Å
O ×3 at 0.0676 0.1967 0.4200; neighbours 2 Mo at 1.78–2.20 Å
O ×3 at 0.1879 0.8374 0.2718; neighbours 2 Mo at 1.77–2.27 Å
O ×3 at 0.3227 0.3042 0.7970; neighbours 1 C at 1.16 Å, 1 Ba at 2.89 Å
O ×3 at 0.0461 0.5778 0.8508; neighbours 1 C at 1.16 Å, 1 Ba at 3.03 Å
O ×3 at 0.2074 0.7630 0.7182; neighbours 1 C at 1.16 Å, 1 Ba at 2.89 Å
O ×3 at 0.1156 0.3394 0.8393; neighbours 1 C at 1.15 Å, 1 Ba at 2.85 Å
O ×3 at 0.7727 0.2671 0.7806; neighbours 1 C at 1.22 Å, 2 Ba at 2.99–3.38 Å
O ×3 at 0.4595 0.1440 0.9265; neighbours 1 C at 1.21 Å, 1 Ba at 2.81 Å
O ×3 at 0.7286 0.4914 0.9240; neighbours 1 O at 1.41 Å, 1 C at 1.42 Å, 1 Ba at 3.30 Å
O ×3 at 0.6230 0.5675 0.7824; neighbours 1 C at 1.44 Å, 1 O at 1.47 Å, 1 Mo at 2.50 Å
O ×3 at 0.8127 0.2306 0.4884; neighbours 2 O at 1.41–1.47 Å
Volume 330.5 Å³ per formula unit, formation energy -37.77 eV per formula unit

BaCN2
Space group R-3m (No. 166), 12 atoms in the conventional cell
Cell: a = 4.277 Å, c = 15.228 Å
Ba ×3 at 0.6667 0.3333 0.3333; neighbours 6 N at 2.79 Å
C ×3 at 0.3333 0.6667 0.1667; neighbours 2 N at 1.23 Å
N ×6 at 0.3333 0.6667 0.2477; neighbours 1 C at 1.23 Å, 3 Ba at 2.79 Å
Volume 80.4 Å³ per formula unit, formation energy -3.36 eV per formula unit

Relaxed crystal structures (±0.05 eV/atom)

### BaC8N6
Space group P31m (No. 157), 45 atoms in the conventional cell
Cell: a = 14.369 Å, c = 4.271 Å
Ba ×1 at 0.0000 0.0000 0.5253; neighbours 9 N at 2.80–2.99 Å
Ba ×2 at 0.3333 0.6667 0.6051; neighbours 9 N at 2.75–2.97 Å
C ×3 at 0.0000 0.6281 0.2257; neighbours 3 C at 1.40 Å
C ×3 at 0.0000 0.7188 0.3545; neighbours 1 N at 1.16 Å, 1 C at 1.41 Å
C ×6 at 0.0969 0.6311 0.1580; neighbours 1 N at 1.17 Å, 1 C at 1.40 Å
C ×3 at 0.7130 0.7130 0.7544; neighbours 3 C at 1.39 Å
C ×3 at 0.7970 0.7970 0.9151; neighbours 1 N at 1.17 Å, 1 C at 1.39 Å
C ×6 at 0.6226 0.7197 0.6669; neighbours 1 N at 1.16 Å, 1 C at 1.40 Å
N ×3 at 0.0000 0.7931 0.4629; neighbours 1 C at 1.16 Å, 1 Ba at 2.99 Å
N ×6 at 0.1771 0.6328 0.1014; neighbours 1 C at 1.17 Å, 2 Ba at 2.95–2.97 Å
N ×3 at 0.8688 0.8688 0.0419; neighbours 1 C at 1.17 Å, 2 Ba at 2.80–2.90 Å
N ×6 at 0.5469 0.7233 0.5908; neighbours 1 C at 1.16 Å, 1 Ba at 2.75 Å
Volume 254.6 Å³ per formula unit, formation energy 0.121 eV/atom

### BaCN2
Space group R-3c (No. 167), 72 atoms in the conventional cell
Cell: a = 14.732 Å, c = 7.500 Å
Ba ×18 at 0.8746 0.3333 0.5833; neighbours 6 N at 2.74–2.85 Å
C ×18 at 0.8834 0.3333 0.0833; neighbours 2 N at 1.23 Å
N ×36 at 0.1411 0.4279 0.2724; neighbours 1 C at 1.23 Å, 3 Ba at 2.74–2.85 Å
Volume 78.3 Å³ per formula unit, formation energy -0.793 eV/atom

### Ba9Nb2CN10O
Space group P-1 (No. 2), 46 atoms in the conventional cell
Cell: a = 7.950 Å, b = 9.585 Å, c = 12.602 Å, α = 75.88 °, β = 85.57 °, γ = 87.89 °
Ba ×2 at 0.4692 0.6208 0.1285; neighbours 1 O at 2.73 Å, 7 N at 2.82–3.66 Å
Ba ×2 at 0.5008 0.6809 0.5781; neighbours 7 N at 2.68–3.57 Å
Ba ×2 at 0.0165 0.0702 0.7222; neighbours 5 N at 2.60–3.00 Å, 1 O at 2.60 Å
Ba ×2 at 0.4591 0.9296 0.2725; neighbours 5 N at 2.82–2.89 Å, 1 O at 2.83 Å
Ba ×2 at 0.0085 0.3823 0.8933; neighbours 6 N at 2.77–3.61 Å, 1 O at 2.86 Å
Ba ×2 at 0.7294 0.2904 0.1605; neighbours 6 N at 2.68–3.67 Å
Ba ×2 at 0.2539 0.0098 0.0009; neighbours 1 O at 2.64 Å, 4 N at 2.69–3.07 Å
Ba ×2 at 0.1699 0.5787 0.3804; neighbours 5 N at 2.62–3.49 Å, 1 O at 2.88 Å
Ba ×2 at 0.9666 0.7634 0.6183; neighbours 7 N at 2.65–3.41 Å
Nb ×2 at 0.7288 0.6351 0.3366; neighbours 4 N at 1.92–1.97 Å
Nb ×2 at 0.7320 0.7045 0.8805; neighbours 4 N at 1.94–2.01 Å
C ×2 at 0.2630 0.9435 0.5341; neighbours 2 N at 1.24 Å
N ×2 at 0.1456 0.3231 0.5470; neighbours 1 Nb at 1.96 Å, 5 Ba at 2.65–3.12 Å
N ×2 at 0.8047 0.4518 0.3028; neighbours 1 Nb at 1.97 Å, 6 Ba at 2.75–3.66 Å
N ×2 at 0.4596 0.1685 0.0823; neighbours 1 Nb at 2.01 Å, 5 Ba at 2.69–3.07 Å
N ×2 at 0.6949 0.0733 0.3712; neighbours 1 C at 1.24 Å, 5 Ba at 2.89–3.19 Å
N ×2 at 0.7869 0.0513 0.5573; neighbours 1 C at 1.24 Å, 5 Ba at 2.82–3.57 Å
N ×2 at 0.7076 0.6351 0.7480; neighbours 1 Nb at 1.97 Å, 6 Ba at 2.67–3.67 Å
N ×2 at 0.2628 0.4682 0.0010; neighbours 1 Nb at 1.94 Å, 5 Ba at 2.68–3.02 Å
N ×2 at 0.9438 0.8087 0.8788; neighbours 1 Nb at 1.99 Å, 5 Ba at 2.78–3.41 Å
N ×2 at 0.5092 0.3670 0.6218; neighbours 1 Nb at 1.92 Å, 5 Ba at 2.62–3.20 Å
N ×2 at 0.7574 0.7949 0.2045; neighbours 1 Nb at 1.97 Å, 5 Ba at 2.60–3.22 Å
O ×2 at 0.7853 0.2026 0.8210; neighbours 6 Ba at 2.60–2.88 Å
Volume 464.1 Å³ per formula unit, formation energy -1.145 eV/atom

### BaC2N6O4
Space group P1 (No. 1), 13 atoms in the conventional cell
Cell: a = 4.705 Å, b = 6.988 Å, c = 8.298 Å, α = 67.18 °, β = 86.04 °, γ = 85.77 °
Ba ×1 at 0.0032 0.0360 0.9974; neighbours 6 O at 2.69–2.87 Å, 4 N at 3.14–3.37 Å
C ×1 at 0.4777 0.9630 0.7523; neighbours 2 O at 1.23–1.26 Å
C ×1 at 0.5725 0.7246 0.2294; neighbours 2 O at 1.23–1.26 Å
N ×1 at 0.9813 0.1943 0.4432; neighbours 1 N at 1.10 Å
N ×1 at 0.0008 0.6294 0.5686; neighbours 1 N at 1.10 Å
N ×1 at 0.3402 0.4316 0.0223; neighbours 1 N at 1.10 Å, 1 Ba at 3.37 Å
N ×1 at 0.5686 0.3935 0.0088; neighbours 1 N at 1.10 Å, 1 Ba at 3.14 Å
N ×1 at 0.9652 0.1475 0.3325; neighbours 1 N at 1.10 Å, 1 Ba at 3.16 Å
N ×1 at 0.0127 0.4803 0.6810; neighbours 1 N at 1.10 Å, 1 Ba at 3.20 Å
O ×1 at 0.5396 0.1005 0.8048; neighbours 1 C at 1.26 Å, 2 Ba at 2.70–2.86 Å
O ×1 at 0.4730 0.9080 0.1903; neighbours 1 C at 1.26 Å, 2 Ba at 2.71–2.87 Å
O ×1 at 0.2575 0.8689 0.7769; neighbours 1 C at 1.23 Å, 1 Ba at 2.70 Å
O ×1 at 0.8078 0.6588 0.1925; neighbours 1 C at 1.23 Å, 1 Ba at 2.69 Å
Volume 250.5 Å³ per formula unit, formation energy -0.766 eV/atom